## Relaxed crystal structure (computed, ±3 kJ/mol per atom)

### MgCr2S4
Space group R-3m (No. 166), 21 atoms in the conventional cell
Cell: a = 3.486 Å, c = 34.484 Å
Mg ×3; neighbours 6 S at 2.54 Å
Cr ×6; neighbours 6 S at 2.35–2.52 Å
S ×6; neighbours 3 Cr at 2.52 Å, 3 Mg at 2.54 Å
S ×6; neighbours 3 Cr at 2.35 Å
Volume 121.0 Å³ per formula unit, formation energy -722 kJ/mol
Same arrangement of atoms: GeBi2Te4